Crystal structures (calculated, ±5 kJ/mol per atom)

Hf2Al
Space group I4/mcm (No. 140), 12 atoms in the conventional cell
Cell: a = 6.790 Å, c = 5.248 Å
Hf ×8; neighbours 4 Al at 2.89 Å, 11 Hf at 2.92–3.65 Å
Al ×4; neighbours 2 Al at 2.62 Å, 8 Hf at 2.89 Å
Volume 60.5 Å³ per formula unit, formation energy -91 kJ/mol
Same arrangement of atoms: Mg2Cu, Sr2Mg, Th2Cu, Zr2Si

HfAl2
Space group P6_3/mmc (No. 194), 12 atoms in the conventional cell
Cell: a = 5.227 Å, c = 8.632 Å
Hf ×4; neighbours 12 Al at 3.07–3.09 Å, 4 Hf at 3.20 Å
Al ×6; neighbours 6 Al at 2.55–2.68 Å, 6 Hf at 3.07–3.09 Å
Al ×2; neighbours 6 Al at 2.66 Å, 6 Hf at 3.07 Å
Volume 51.1 Å³ per formula unit, formation energy -140 kJ/mol
Same arrangement of atoms: NpRe2, PuRe2, HfRe2, YRu2

Hf5Al3
Space group P6_3/mcm (No. 193), 16 atoms in the conventional cell
Cell: a = 8.063 Å, c = 5.704 Å
Hf ×6; neighbours 5 Al at 2.79–3.13 Å, 10 Hf at 3.32–3.45 Å
Hf ×4; neighbours 8 Hf at 2.85–3.45 Å, 6 Al at 2.85 Å
Al ×6; neighbours 9 Hf at 2.79–3.13 Å
Volume 160.6 Å³ per formula unit, formation energy -269 kJ/mol
Same arrangement of atoms: Dy5Pb3, Yb5Si3, La5Bi3, Y5Ir3

Crystal structure

Mg14HfAl
Space group Amm2 (No. 38), 32 atoms in the conventional cell
Cell: a = 10.187 Å, b = 6.193 Å, c = 11.069 Å
Hf ×2 at 0.5000 0.0000 0.6718; neighbours 10 Mg at 3.08–3.19 Å, 2 Al at 3.10 Å
Mg ×2 at 0.0000 0.5000 0.6679; neighbours 12 Mg at 3.10–3.17 Å
Mg ×2 at 0.0000 0.0000 0.6676; neighbours 12 Mg at 3.10–3.18 Å
Mg ×4 at 0.5000 0.7472 0.4205; neighbours 8 Mg at 3.06–3.13 Å, 2 Al at 3.12–3.22 Å, 2 Hf at 3.15–3.19 Å
Mg ×4 at 0.0000 0.7517 0.4180; neighbours 12 Mg at 3.08–3.19 Å
Mg ×8 at 0.2550 0.7527 0.5832; neighbours 10 Mg at 3.06–3.21 Å, 1 Al at 3.09 Å, 1 Hf at 3.09 Å
Mg ×4 at 0.2572 0.0000 0.3289; neighbours 1 Al at 3.06 Å, 11 Mg at 3.10–3.20 Å
Mg ×4 at 0.2507 0.5000 0.3299; neighbours 1 Hf at 3.08 Å, 11 Mg at 3.10–3.21 Å
Al ×2 at 0.5000 0.5000 0.6661; neighbours 10 Mg at 3.06–3.22 Å, 2 Hf at 3.10 Å
Volume 349.1 Å³ per formula unit, formation energy 31 kJ/mol